## Relaxed crystal structures (calculated, ±1.2 kcal/mol per atom)

La15Ge9P
Space group P6_3mc (No. 186), 50 atoms in the conventional cell
Cell: a = 15.638 Å, c = 6.915 Å
La ×6 at 0.5814 0.4186 0.7545; neighbours 1 P at 2.84 Å, 5 Ge at 3.16–3.72 Å, 10 La at 3.73–4.29 Å
La ×12 at 0.3385 0.0164 0.5048; neighbours 6 Ge at 3.18–3.36 Å, 9 La at 3.49–4.78 Å
La ×6 at 0.9190 0.0810 0.7778; neighbours 5 Ge at 3.10–4.01 Å, 10 La at 3.80–4.09 Å
La ×6 at 0.2486 0.7514 0.7310; neighbours 1 P at 2.83 Å, 5 Ge at 3.13–4.05 Å, 10 La at 3.73–4.29 Å
Ge ×6 at 0.8005 0.1995 0.7843; neighbours 9 La at 3.18–4.05 Å
Ge ×6 at 0.1303 0.8697 0.7319; neighbours 9 La at 3.10–4.01 Å
Ge ×6 at 0.4647 0.5353 0.7481; neighbours 9 La at 3.13–3.72 Å
P ×2 at 0.3333 0.6667 0.4922; neighbours 6 La at 2.83 Å
Volume 732.2 Å³ per formula unit, formation energy -496 kcal/mol

MgFe4H4O8
Space group P1 (No. 1), 17 atoms in the conventional cell
Cell: a = 2.982 Å, b = 6.302 Å, c = 8.467 Å, α = 94.48 °, β = 91.40 °, γ = 101.09 °
Mg ×1 at 0.8059 0.8062 0.2218; neighbours 5 O at 2.07–2.14 Å
Fe ×1 at 0.9669 0.2290 0.6647; neighbours 6 O at 1.92–2.26 Å
Fe ×1 at 0.0251 0.2557 0.1366; neighbours 6 O at 2.03–2.30 Å
Fe ×1 at 0.7350 0.5472 0.4609; neighbours 4 O at 1.94–2.15 Å
Fe ×1 at 0.3628 0.9536 0.8922; neighbours 6 O at 1.98–2.13 Å
H ×1 at 0.5913 0.1550 0.3825; neighbours 1 O at 0.97 Å
H ×1 at 0.6915 0.6243 0.7922; neighbours 1 O at 0.99 Å
H ×1 at 0.3364 0.8912 0.5510; neighbours 1 O at 0.99 Å
H ×1 at 0.6543 0.5248 0.0156; neighbours 1 O at 0.98 Å
O ×1 at 0.2960 0.7245 0.3841; neighbours 2 Fe at 1.98–2.00 Å, 2 Mg at 2.09–2.14 Å
O ×1 at 0.7721 0.7399 0.8807; neighbours 1 H at 0.99 Å, 2 Fe at 1.98 Å
O ×1 at 0.3698 0.9980 0.6455; neighbours 1 H at 0.99 Å, 3 Fe at 2.06–2.13 Å
O ×1 at 0.6377 0.4871 0.1253; neighbours 1 H at 0.98 Å, 2 Fe at 2.03–2.12 Å, 1 Mg at 2.07 Å
O ×1 at 0.9031 0.2354 0.3985; neighbours 1 H at 0.97 Å, 3 Fe at 2.15–2.27 Å
O ×1 at 0.9557 0.1721 0.8873; neighbours 4 Fe at 1.95–2.13 Å
O ×1 at 0.5390 0.4288 0.6576; neighbours 3 Fe at 1.92–1.96 Å
O ×1 at 0.3712 0.9912 0.1284; neighbours 3 Fe at 1.99–2.30 Å, 2 Mg at 2.07 Å
Volume 155.6 Å³ per formula unit, formation energy -597 kcal/mol

LiZn2Fe4O8
Space group Imm2 (No. 44), 30 atoms in the conventional cell
Cell: a = 5.875 Å, b = 5.885 Å, c = 8.970 Å
Li ×2 at 0.5000 0.0000 0.5229; neighbours 4 O at 1.86–1.95 Å
Zn ×4 at 0.2686 0.5000 0.8317; neighbours 5 O at 1.97–2.10 Å
Fe ×2 at 0.0000 0.0000 0.9841; neighbours 4 O at 1.91 Å
Fe ×2 at 0.5000 0.0000 0.7906; neighbours 4 O at 1.87–1.92 Å
Fe ×4 at 0.0000 0.2334 0.6247; neighbours 6 O at 2.02–2.18 Å
O ×4 at 0.5000 0.7293 0.8997; neighbours 2 Fe at 1.87–2.02 Å, 2 Zn at 2.01 Å
O ×4 at 0.7485 0.0000 0.6517; neighbours 1 Li at 1.86 Å, 3 Fe at 1.92–2.03 Å
O ×4 at 0.7607 0.5000 0.6126; neighbours 3 Fe at 1.92–2.11 Å, 1 Zn at 1.97 Å
O ×4 at 0.0000 0.7287 0.8663; neighbours 2 Fe at 1.91–2.18 Å, 1 Li at 1.95 Å, 2 Zn at 2.10 Å
Volume 155.1 Å³ per formula unit, formation energy -577 kcal/mol

* * *

## Relaxed crystal structures (±5 kJ/mol per atom)

Li3CoMnO5
Space group Cm (No. 8), 40 atoms in the conventional cell
Cell: a = 14.924 Å, b = 2.824 Å, c = 7.979 Å, β = 104.47 °
Li ×2 at 0.3053 0.5000 0.9322; neighbours 6 O at 1.88–2.24 Å
Li ×2 at 0.4859 0.5000 0.4698; neighbours 6 O at 1.99–2.31 Å
Li ×2 at 0.2120 0.0000 0.1110; neighbours 6 O at 1.89–2.27 Å
Li ×2 at 0.4053 0.0000 0.6959; neighbours 6 O at 1.93–2.19 Å
Li ×2 at 0.0971 0.5000 0.2914; neighbours 6 O at 1.95–2.15 Å
Li ×2 at 0.3929 0.0000 0.2007; neighbours 6 O at 1.97–2.15 Å
Mn ×2 at 0.4985 0.5000 0.0067; neighbours 6 O at 1.77–2.02 Å
Mn ×2 at 0.2016 0.0000 0.6010; neighbours 6 O at 1.87–1.92 Å
Co ×2 at 0.0998 0.5000 0.7983; neighbours 6 O at 1.89–1.93 Å
Co ×2 at 0.3021 0.5000 0.3978; neighbours 6 O at 1.85–2.03 Å
O ×2 at 0.4113 0.0000 0.9493; neighbours 2 Mn at 1.90 Å, 4 Li at 2.00–2.10 Å
O ×2 at 0.1113 0.5000 0.5624; neighbours 2 Mn at 1.92 Å, 1 Co at 1.93 Å, 3 Li at 2.12–2.31 Å
O ×2 at 0.2982 0.5000 0.1639; neighbours 1 Co at 1.85 Å, 5 Li at 1.88–1.97 Å
O ×2 at 0.0114 0.0000 0.7605; neighbours 2 Co at 1.90 Å, 1 Mn at 2.02 Å, 3 Li at 2.09–2.25 Å
O ×2 at 0.2084 0.0000 0.3705; neighbours 1 Mn at 1.87 Å, 2 Co at 1.96 Å, 3 Li at 2.08–2.15 Å
O ×2 at 0.1904 0.0000 0.8344; neighbours 1 Mn at 1.91 Å, 2 Co at 1.93 Å, 3 Li at 2.15–2.21 Å
O ×2 at 0.3896 0.0000 0.4479; neighbours 2 Co at 1.90 Å, 4 Li at 1.93–1.99 Å
O ×2 at 0.0902 0.5000 0.0302; neighbours 1 Co at 1.89 Å, 2 Mn at 1.94 Å, 3 Li at 2.06–2.27 Å
O ×2 at 0.2897 0.5000 0.6452; neighbours 2 Mn at 1.90 Å, 1 Co at 2.03 Å, 3 Li at 2.19–2.24 Å
O ×2 at 0.0045 0.0000 0.2308; neighbours 1 Mn at 1.77 Å, 5 Li at 1.95–2.15 Å
Volume 81.4 Å³ per formula unit, formation energy -1892 kJ/mol

Mg3Si4
Space group Cm (No. 8), 28 atoms in the conventional cell
Cell: a = 15.930 Å, b = 3.794 Å, c = 9.634 Å, β = 109.06 °
Mg ×2 at 0.0935 0.0000 0.2105; neighbours 6 Si at 2.74–2.93 Å, 6 Mg at 3.17–3.34 Å
Mg ×2 at 0.2163 0.5000 0.0693; neighbours 4 Si at 2.69–2.73 Å, 4 Mg at 3.32–3.52 Å
Mg ×2 at 0.9195 0.0000 0.4076; neighbours 7 Si at 2.69–2.93 Å, 5 Mg at 3.11–3.35 Å
Mg ×2 at 0.0321 0.5000 0.6943; neighbours 5 Si at 2.59–2.95 Å, 2 Mg at 3.35 Å
Mg ×2 at 0.2287 0.5000 0.4417; neighbours 7 Si at 2.66–3.02 Å, 3 Mg at 3.16 Å
Mg ×2 at 0.9122 0.5000 0.1481; neighbours 5 Si at 2.76–3.05 Å, 6 Mg at 3.11–3.52 Å
Si ×2 at 0.8571 0.5000 0.5469; neighbours 2 Si at 2.38–2.45 Å, 5 Mg at 2.68–2.73 Å
Si ×2 at 0.0366 0.5000 0.9653; neighbours 2 Si at 2.37 Å, 5 Mg at 2.59–3.05 Å
Si ×2 at 0.0558 0.5000 0.4031; neighbours 2 Si at 2.45 Å, 7 Mg at 2.66–2.95 Å
Si ×2 at 0.1106 0.0000 0.5690; neighbours 3 Si at 2.37–2.45 Å, 3 Mg at 2.76–2.93 Å
Si ×2 at 0.7809 0.5000 0.2811; neighbours 1 Si at 2.45 Å, 8 Mg at 2.73–2.86 Å
Si ×2 at 0.7655 0.5000 0.6987; neighbours 4 Si at 2.37 Å, 2 Mg at 3.02 Å
Si ×2 at 0.9467 0.0000 0.9628; neighbours 3 Si at 2.36 Å, 3 Mg at 2.74–2.78 Å
Si ×2 at 0.7906 0.0000 0.8551; neighbours 3 Si at 2.36 Å, 1 Mg at 2.69 Å
Volume 137.6 Å³ per formula unit, formation energy 46 kJ/mol

Nb2V3Si3
Space group P6_3/mcm (No. 193), 16 atoms in the conventional cell
Cell: a = 7.309 Å, c = 5.180 Å
Nb ×4 at 0.6667 0.3333 0.0000; neighbours 2 Nb at 2.59 Å, 6 Si at 2.62 Å, 6 V at 3.05 Å
V ×6 at 0.7445 0.7445 0.7500; neighbours 5 Si at 2.47–2.75 Å, 4 Nb at 3.05 Å, 6 V at 3.19–3.23 Å
Si ×6 at 0.3823 0.3823 0.7500; neighbours 5 V at 2.47–2.75 Å, 4 Nb at 2.62 Å
Volume 119.8 Å³ per formula unit, formation energy -314 kJ/mol
Same arrangement of atoms: Hf2Ti3Ga3, Zr2Ti3Ga3, Hf3Nb2Ga3, Zr2Ti3Sn3

Mg14VW
Space group P-6m2 (No. 187), 16 atoms in the conventional cell
Cell: a = 6.221 Å, c = 9.944 Å
Mg ×3 at 0.0038 0.5019 0.0000; neighbours 10 Mg at 3.06–3.15 Å, 2 V at 3.11 Å
Mg ×3 at 0.0004 0.5002 0.5000; neighbours 10 Mg at 3.05–3.11 Å, 2 W at 3.11 Å
Mg ×6 at 0.1582 0.8418 0.2555; neighbours 10 Mg at 2.95–3.27 Å, 1 W at 2.97 Å, 1 V at 3.06 Å
Mg ×2 at 0.6667 0.3333 0.2476; neighbours 12 Mg at 3.06–3.11 Å
V ×1 at 0.0000 0.0000 0.0000; neighbours 12 Mg at 3.06–3.11 Å
W ×1 at 0.0000 0.0000 0.5000; neighbours 12 Mg at 2.97–3.11 Å
Volume 333.3 Å³ per formula unit, formation energy 361 kJ/mol
Same arrangement of atoms: BaMg14Sb, Mg14ZrMn, RbMg14V, Mg14YNi